# Mixtures of solids and their lowest-energy products at 0 K (computed, machine-learned potential)

3 Tl2Te + 2 Dy ⟶ 6 Tl + Dy2Te3   -578 ± 40 kJ/mol
PrBr3 + TlBr: no products of lower energy found

* * *

Ga2O3 + RuO2: no products of lower energy found
TiF4 + 2 Sr → Ti + 2 SrF2   -791 ± 13 kJ/mol
Nd2O3 + V: no products of lower energy found
SmF3 + U: no products of lower energy found
IrO2 + Np → Ir + NpO2   -815 ± 8 kJ/mol
3 CO2 + 4 Dy → 3 C + 2 Dy2O3   -2461 ± 20 kJ/mol
MgF2 + Pd: no products of lower energy found
BN + Mn3N2: no products of lower energy found
MnCl2 + IrCl3: no products of lower energy found
RuTe2 + 4 Tl → Ru + 2 Tl2Te   -20 ± 30 kJ/mol

* * *

WBr6 + PBr5: no products of lower energy found
CdS + Eu → Cd + EuS   -3.35 ± 0.1 eV
CeO2 + Yb2O3: no products of lower energy found
Rh2S3 + 2 Ac → 2 Rh + Ac2S3   -9.52 ± 0.6 eV
BeTe + CaTe: no products of lower energy found
2 AcN + 13 Mg → 2 Mg5Ac + Mg3N2   -0.85 ± 1.4 eV
AlCl3 + AsCl5: no products of lower energy found
SiF4 + WF6: no products of lower energy found
EuSe + Ni: no products of lower energy found
DyI3 + PI3: no products of lower energy found

* * *

AcCl3 + AlCl3: no products of lower energy found

3 SnF2 + 2 Dy → 3 Sn + 2 DyF3
Formation energies (kcal/mol): SnF2 -163; Dy 0; Sn 0; DyF3 -406.
ΔE = 3×(0) + 2×(-406) − 3×(-163) − 2×(0) = -323 ± 5 kcal/mol

9 Rb2O + 6 In → 7 Rb + Rb2In3 + 3 Rb3InO3
Formation energies (kcal/mol): Rb2O -77.43; In 0.00; Rb 0.00; Rb2In3 -21.74; Rb3InO3 -257.82.
ΔE = 7×(0.00) + 1×(-21.74) + 3×(-257.82) − 9×(-77.43) − 6×(0.00) ≈ -98 ± 15 kcal/mol

2 CsF + MnF2 → Cs2MnF4
Formation energies (kcal/mol): CsF -132.7; MnF2 -206.8; Cs2MnF4 -489.1.
ΔE = 1×(-489.1) − 2×(-132.7) − 1×(-206.8) ≈ -17 ± 1.2 kcal/mol

3 Y2Se3 + 8 Ti → Ti8Se3 + 6 YSe
Formation energies (kcal/mol): Y2Se3 -253.3; Ti 0.0; Ti8Se3 -198.3; YSe -93.9.
ΔE = 1×(-198.3) + 6×(-93.9) − 3×(-253.3) − 8×(0.0) ≈ -2 ± 20 kcal/mol

PtTe2 + ZrTe2: no products of lower energy found